Crystal structures (computed, ±0.03 eV per atom)

LiTiS2O
Space group R3m (No. 160), 15 atoms in the conventional cell
Cell: a = 3.373 Å, c = 24.892 Å
Li ×3 at 0.0000 0.0000 0.6676
Ti ×3 at 0.0000 0.0000 0.8338
S ×3 at 0.6667 0.3333 0.7766
S ×3 at 0.3333 0.6667 0.8910
O ×3 at 0.3333 0.6667 0.6676
Volume 81.7 Å³ per formula unit, formation energy -6.05 eV per formula unit

LiTiS2O2
Space group C2/m (No. 12), 12 atoms in the conventional cell
Cell: a = 5.814 Å, b = 3.496 Å, c = 9.761 Å, β = 103.98 °
Li ×2 at 0.5000 0.5000 0.0000
Ti ×2 at 0.5000 0.5000 0.5000
S ×4 at 0.2764 0.0000 0.3524
O ×4 at 0.4661 0.0000 0.0617
Volume 96.3 Å³ per formula unit, formation energy -6.77 eV per formula unit